Crystal structures (calculated, ±0.05 eV per atom)

### Li2Ca2Ta3O10
Space group I4/mmm (No. 139), 34 atoms in the conventional cell
Cell: a = 3.940 Å, c = 26.050 Å
Li ×4 at 0.5000 0.0000 0.2500; neighbours 4 O at 2.06 Å
Ca ×4 at 0.0000 0.0000 0.4160; neighbours 12 O at 2.52–2.94 Å
Ta ×4 at 0.5000 0.5000 0.3445; neighbours 6 O at 1.87–2.10 Å
Ta ×2 at 0.0000 0.0000 0.0000; neighbours 6 O at 1.95–1.97 Å
O ×8 at 0.5000 0.0000 0.3555; neighbours 2 Ta at 1.99 Å, 2 Ca at 2.52 Å
O ×4 at 0.5000 0.5000 0.2727; neighbours 1 Ta at 1.87 Å, 4 Li at 2.06 Å
O ×4 at 0.0000 0.5000 0.0000; neighbours 2 Ta at 1.97 Å, 4 Ca at 2.94 Å
O ×4 at 0.5000 0.5000 0.4250; neighbours 2 Ta at 1.95–2.10 Å, 4 Ca at 2.80 Å
Volume 202.2 Å³ per formula unit, formation energy -51.86 eV per formula unit
Same arrangement of atoms: Li2La2Ti3O10

---

### Ba3Zn2B3O9F
Space group Pnma (No. 62), 72 atoms in the conventional cell
Cell: a = 8.030 Å, b = 17.303 Å, c = 7.128 Å
Ba ×4 at 0.8159 0.2500 0.3627; neighbours 2 F at 2.56–2.62 Å, 7 O at 2.73–3.10 Å
Ba ×8 at 0.4626 0.3780 0.6543; neighbours 10 O at 2.71–3.35 Å, 1 F at 2.72 Å
Zn ×8 at 0.0662 0.4182 0.4081; neighbours 4 O at 1.90–1.98 Å
B ×4 at 0.6905 0.2500 0.9395; neighbours 3 O at 1.37–1.38 Å
B ×8 at 0.2536 0.5393 0.5954; neighbours 3 O at 1.37 Å
O ×8 at 0.8326 0.3996 0.4827; neighbours 1 B at 1.38 Å, 1 Zn at 1.98 Å, 3 Ba at 2.73–3.23 Å
O ×8 at 0.1822 0.4677 0.6138; neighbours 1 B at 1.37 Å, 1 Zn at 1.94 Å, 2 Ba at 2.75–2.87 Å
O ×4 at 0.7456 0.2500 0.7582; neighbours 1 B at 1.37 Å, 5 Ba at 2.87–3.26 Å
O ×8 at 0.0844 0.4501 0.1535; neighbours 1 B at 1.38 Å, 1 Zn at 1.90 Å, 2 Ba at 2.71–3.00 Å
O ×8 at 0.6632 0.3174 0.0394; neighbours 1 B at 1.38 Å, 1 Zn at 1.95 Å, 4 Ba at 2.86–3.35 Å
F ×4 at 0.5044 0.2500 0.4369; neighbours 4 Ba at 2.56–2.72 Å
Volume 247.6 Å³ per formula unit, formation energy -52.02 eV per formula unit

---

### PrRu2P2
Space group I4/mmm (No. 139), 10 atoms in the conventional cell
Cell: a = 4.046 Å, c = 9.813 Å
Pr ×2 at 0.5000 0.5000 0.5000; neighbours 10 P at 3.13–3.64 Å, 8 Ru at 3.18 Å, 4 Pr at 4.05 Å
P ×4 at 0.0000 0.0000 0.3710; neighbours 4 Ru at 2.35 Å, 1 P at 2.53 Å, 5 Pr at 3.13–3.64 Å
Ru ×4 at 0.0000 0.5000 0.2500; neighbours 4 P at 2.35 Å, 4 Ru at 2.86 Å, 4 Pr at 3.18 Å
Volume 80.3 Å³ per formula unit, formation energy -5.36 eV per formula unit
Same arrangement of atoms: CeRu2Ge2, YCo2Ge2, TbPd2Si2, UCu2Ge2

---

### Ho2RuPd
Space group Fm-3m (No. 225), 16 atoms in the conventional cell
Cell: a = 6.788 Å
Ho ×8 at 0.7500 0.2500 0.2500; neighbours 4 Pd at 2.94 Å, 4 Ru at 2.94 Å, 18 Ho at 3.39–4.80 Å
Pd ×4 at 0.0000 0.5000 0.5000; neighbours 8 Ho at 2.94 Å, 6 Ru at 3.39 Å
Ru ×4 at 0.5000 0.5000 0.5000; neighbours 8 Ho at 2.94 Å, 6 Pd at 3.39 Å
Volume 78.2 Å³ per formula unit, formation energy -2.69 eV per formula unit
Same arrangement of atoms: Gd2OsCu

---

### Rb2LiAsO4
Space group Cmc2_1 (No. 36), 32 atoms in the conventional cell
Cell: a = 5.760 Å, b = 11.648 Å, c = 7.807 Å
Rb ×4 at 0.0000 0.0567 0.8490; neighbours 8 O at 2.84–3.14 Å
Rb ×4 at 0.5000 0.1034 0.4980; neighbours 10 O at 2.81–3.56 Å
Li ×4 at 0.5000 0.2967 0.7682; neighbours 4 O at 1.87–2.05 Å
As ×4 at 0.5000 0.1883 0.0552; neighbours 4 O at 1.68 Å
O ×8 at 0.2626 0.1426 0.1604; neighbours 1 As at 1.68 Å, 1 Li at 1.87 Å, 5 Rb at 3.00–3.56 Å
O ×4 at 0.5000 0.1332 0.8546; neighbours 1 As at 1.69 Å, 1 Li at 2.02 Å, 4 Rb at 2.81–3.01 Å
O ×4 at 0.0000 0.1677 0.5250; neighbours 1 As at 1.69 Å, 1 Li at 2.05 Å, 4 Rb at 2.84–2.98 Å
Volume 130.9 Å³ per formula unit, formation energy -16.48 eV per formula unit

---

### Ca2Be4P3O20
Space group P2_1/c (No. 14), 116 atoms in the conventional cell
Cell: a = 6.573 Å, b = 15.265 Å, c = 14.584 Å, β = 96.84 °
Ca ×4 at 0.6778 0.5834 0.5724; neighbours 7 O at 2.23–2.61 Å
Ca ×4 at 0.7317 0.5928 0.9961; neighbours 9 O at 2.27–3.09 Å
Be ×4 at 0.3730 0.7639 0.6506; neighbours 4 O at 1.57–1.66 Å
Be ×4 at 0.0361 0.6676 0.6943; neighbours 4 O at 1.60–1.64 Å
Be ×4 at 0.3625 0.6217 0.8549; neighbours 4 O at 1.56–1.61 Å
Be ×4 at 0.0602 0.7404 0.9089; neighbours 4 O at 1.58–1.67 Å
P ×4 at 0.2160 0.6211 0.5385; neighbours 4 O at 1.51–1.55 Å
P ×4 at 0.2382 0.6030 0.0260; neighbours 4 O at 1.50–1.58 Å
P ×4 at 0.6865 0.7057 0.7843; neighbours 4 O at 1.50–1.55 Å
O ×4 at 0.3944 0.6716 0.5949; neighbours 1 P at 1.55 Å, 1 Be at 1.64 Å, 1 Ca at 2.35 Å
O ×4 at 0.0383 0.6121 0.5992; neighbours 1 P at 1.55 Å, 1 Be at 1.63 Å, 1 Ca at 2.40 Å
O ×4 at 0.1397 0.6687 0.4506; neighbours 1 P at 1.51 Å, 1 Be at 1.58 Å
O ×4 at 0.3094 0.5330 0.5197; neighbours 1 P at 1.52 Å, 2 Ca at 2.23–2.57 Å
O ×4 at 0.0551 0.6615 0.9875; neighbours 1 P at 1.55 Å, 1 Be at 1.67 Å, 1 Ca at 2.39 Å
O ×4 at 0.3493 0.5635 0.9451; neighbours 1 P at 1.58 Å, 1 Be at 1.60 Å, 2 Ca at 2.57–2.61 Å
O ×4 at 0.4091 0.6570 0.0799; neighbours 1 P at 1.53 Å, 1 Be at 1.62 Å, 1 Ca at 2.75 Å
O ×4 at 0.1599 0.5272 0.0768; neighbours 1 P at 1.50 Å, 2 Ca at 2.27–3.09 Å
O ×4 at 0.5290 0.7691 0.7407; neighbours 1 P at 1.50 Å, 1 Be at 1.57 Å
O ×4 at 0.7961 0.6630 0.7078; neighbours 1 P at 1.54 Å, 1 Be at 1.61 Å, 1 Ca at 2.37 Å
O ×4 at 0.5909 0.6314 0.8380; neighbours 1 P at 1.55 Å, 1 Be at 1.56 Å, 1 Ca at 2.45 Å
O ×4 at 0.8370 0.7528 0.8554; neighbours 1 P at 1.52 Å, 1 Be at 1.59 Å
O ×4 at 0.1340 0.7638 0.6769; neighbours 2 Be at 1.64–1.66 Å
O ×4 at 0.2254 0.7090 0.8416; neighbours 1 O at 1.52 Å, 2 Be at 1.61 Å
O ×4 at 0.1615 0.6273 0.7855; neighbours 1 O at 1.52 Å, 2 Be at 1.57–1.60 Å
O ×4 at 0.7049 0.7364 0.4990; neighbours 2 Ca at 2.58–2.61 Å
O ×4 at 0.6388 0.4543 0.6864; neighbours 1 O at 1.20 Å, 1 Ca at 2.61 Å
O ×4 at 0.8222 0.5963 0.1794; neighbours 1 O at 1.20 Å, 1 Ca at 2.67 Å
O ×4 at 0.0680 0.4326 0.7559; neighbours 1 O at 1.20 Å
O ×4 at 0.4763 0.9575 0.7554; neighbours 1 O at 1.20 Å
Volume 363.2 Å³ per formula unit, formation energy -62.54 eV per formula unit